Crystal structure (calculated, from a machine-learned potential, ±3 kJ/mol per atom)

### NaMn7O12
Space group Im-3 (No. 204), 40 atoms in the conventional cell
Cell: a = 7.264 Å
Na ×2 at 0.5000 0.5000 0.5000; neighbours 12 O at 2.63 Å
Mn ×8 at 0.2500 0.7500 0.7500; neighbours 6 O at 1.93 Å
Mn ×6 at 0.0000 0.5000 0.5000; neighbours 8 O at 1.91–2.67 Å
O ×24 at 0.8116 0.5000 0.3161; neighbours 4 Mn at 1.91–2.67 Å, 1 Na at 2.63 Å
Volume 191.6 Å³ per formula unit, formation energy -3838 kJ/mol

* * *

Crystal structures (±1.5 kcal/mol per atom)

VOF2
Space group Imm2 (No. 44), 8 atoms in the conventional cell
Cell: a = 2.997 Å, b = 8.414 Å, c = 3.809 Å
V ×2 at 0.0000 0.0000 0.9415; neighbours 2 O at 1.60–2.21 Å, 4 F at 1.95 Å
O ×2 at 0.0000 0.0000 0.5211; neighbours 2 V at 1.60–2.21 Å
F ×4 at 0.0000 0.6450 0.5154; neighbours 2 V at 1.95 Å
Volume 48.0 Å³ per formula unit, formation energy −258 kcal/mol

---

Er3Ru2
Space group P1 (No. 1), 20 atoms in the conventional cell
Cell: a = 7.530 Å, b = 8.157 Å, c = 9.003 Å, α = 116.84 °, β = 114.66 °, γ = 90.09 °
Er ×1 at 0.5924 0.7755 0.4812; neighbours 7 Ru at 2.99–4.01 Å, 10 Er at 3.28–4.06 Å
Er ×1 at 0.9658 0.2194 0.2253; neighbours 8 Ru at 2.94–3.97 Å, 10 Er at 3.25–4.07 Å
Er ×1 at 0.2504 0.5053 0.7990; neighbours 6 Ru at 3.06–3.18 Å, 10 Er at 3.36–4.07 Å
Er ×1 at 0.4501 0.2065 0.2013; neighbours 6 Ru at 3.07–3.18 Å, 10 Er at 3.37–4.06 Å
Er ×1 at 0.1098 0.7945 0.5187; neighbours 7 Ru at 2.99–3.97 Å, 10 Er at 3.28–4.07 Å
Er ×1 at 0.7380 0.4938 0.7736; neighbours 8 Ru at 2.94–3.93 Å, 10 Er at 3.25–4.06 Å
Er ×1 at 0.0157 0.8658 0.8650; neighbours 7 Ru at 2.70–4.18 Å, 12 Er at 3.25–4.54 Å
Er ×1 at 0.3514 0.1333 0.5018; neighbours 7 Ru at 2.69–4.11 Å, 12 Er at 3.26–4.54 Å
Er ×1 at 0.5523 0.8672 0.8663; neighbours 6 Ru at 2.71–4.17 Å, 12 Er at 3.26–4.51 Å
Er ×1 at 0.6867 0.4989 0.1337; neighbours 5 Ru at 2.71–3.13 Å, 12 Er at 3.25–4.51 Å
Er ×1 at 0.1509 0.5030 0.1351; neighbours 7 Ru at 2.70–4.15 Å, 12 Er at 3.25–4.54 Å
Er ×1 at 0.8501 0.1327 0.4984; neighbours 7 Ru at 2.68–4.07 Å, 12 Er at 3.26–4.54 Å
Ru ×1 at 0.2676 0.8354 0.1652; neighbours 2 Ru at 2.50 Å, 11 Er at 2.69–4.17 Å
Ru ×1 at 0.5992 0.8313 0.1641; neighbours 2 Ru at 2.50 Å, 12 Er at 2.69–4.18 Å
Ru ×1 at 0.3506 0.5005 0.5001; neighbours 9 Er at 2.94–3.07 Å
Ru ×1 at 0.9351 0.8338 0.1684; neighbours 2 Ru at 2.51 Å, 9 Er at 2.94–3.21 Å
Ru ×1 at 0.4272 0.1685 0.8361; neighbours 2 Ru at 2.50–2.52 Å, 12 Er at 2.69–4.13 Å
Ru ×1 at 0.7596 0.1653 0.8313; neighbours 2 Ru at 2.51 Å, 9 Er at 2.94–3.24 Å
Ru ×1 at 0.8523 0.4994 0.4999; neighbours 9 Er at 2.95–3.08 Å
Ru ×1 at 0.0949 0.1695 0.8355; neighbours 2 Ru at 2.50 Å, 10 Er at 2.68–4.11 Å
Volume 109.0 Å³ per formula unit, formation energy −27 kcal/mol

---

La6Fe9Al5
Space group I4/mcm (No. 140), 80 atoms in the conventional cell
Cell: a = 8.236 Å, c = 23.993 Å
La ×16 at 0.6693 0.1693 0.1899; neighbours 1 Fe at 3.24 Å, 5 Al at 3.35–3.40 Å, 10 La at 3.44–4.33 Å
La ×8 at 0.5000 0.5000 0.1063; neighbours 8 Fe at 3.14–3.28 Å, 5 Al at 3.31–3.45 Å, 5 La at 3.66–5.10 Å
Al ×16 at 0.1182 0.6182 0.0926; neighbours 6 Fe at 2.56–2.66 Å, 1 Al at 2.75 Å, 5 La at 3.31–3.40 Å
Al ×4 at 0.5000 0.5000 0.2500; neighbours 10 La at 3.38–3.45 Å
Fe ×16 at 0.5689 0.7107 0.0000; neighbours 8 Fe at 2.45–2.58 Å, 2 Al at 2.66 Å, 2 La at 3.14 Å
Fe ×16 at 0.6761 0.1761 0.0549; neighbours 6 Fe at 2.44–2.64 Å, 3 Al at 2.56–2.63 Å, 3 La at 3.24–3.28 Å
Fe ×4 at 0.5000 0.0000 0.0000; neighbours 8 Fe at 2.44 Å, 4 Al at 2.61 Å
Volume 406.9 Å³ per formula unit, formation energy −90 kcal/mol
Same arrangement of atoms: Nd6Fe9Al5

---

ThNiGa
Space group P-62m (No. 189), 9 atoms in the conventional cell
Cell: a = 7.010 Å, c = 4.011 Å
Th ×3 at 0.0000 0.4178 0.5000; neighbours 6 Ni at 2.91–4.08 Å, 6 Ga at 3.15–3.24 Å, 8 Th at 3.64–5.07 Å
Ga ×3 at 0.0000 0.7644 0.0000; neighbours 4 Ni at 2.60–2.74 Å, 2 Ga at 2.86 Å, 6 Th at 3.15–3.24 Å
Ni ×2 at 0.3333 0.6667 0.0000; neighbours 3 Ga at 2.74 Å, 6 Th at 2.91 Å
Ni ×1 at 0.0000 0.0000 0.5000; neighbours 6 Ga at 2.60 Å, 6 Th at 2.93–4.08 Å
Volume 56.9 Å³ per formula unit, formation energy −47 kcal/mol

---

InBN2
Space group P6_3/mmc (No. 194), 8 atoms in the conventional cell
Cell: a = 3.392 Å, c = 9.815 Å
In ×2 at 0.0000 0.0000 0.0000; neighbours 6 N at 2.26 Å
B ×2 at 0.6667 0.3333 0.2500; neighbours 2 N at 1.34 Å
N ×4 at 0.6667 0.3333 0.1139; neighbours 1 B at 1.34 Å, 3 In at 2.26 Å
Volume 48.9 Å³ per formula unit, formation energy −34 kcal/mol
Same arrangement of atoms: ScBN2, VCN2, CrBN2

---

MoW3Te2Se2S4
Space group P3m1 (No. 156), 12 atoms in the conventional cell
Cell: a = 3.265 Å, c = 34.110 Å
Te ×1 at 0.6667 0.3333 0.7130; neighbours 3 W at 2.68 Å, 6 Te at 3.26 Å
Te ×1 at 0.6667 0.3333 0.6012; neighbours 3 W at 2.68 Å, 6 Te at 3.26 Å
Mo ×1 at 0.6667 0.3333 0.0999; neighbours 6 Se at 2.52 Å
W ×1 at 0.6667 0.3333 0.4620; neighbours 6 S at 2.43 Å
W ×1 at 0.0000 0.0000 0.2839; neighbours 6 S at 2.43 Å
W ×1 at 0.0000 0.0000 0.6571; neighbours 6 Te at 2.68 Å, 6 W at 3.26 Å
Se ×1 at 0.0000 0.0000 0.0511; neighbours 3 Mo at 2.52 Å
Se ×1 at 0.0000 0.0000 0.1489; neighbours 3 Mo at 2.52 Å
S ×1 at 0.6667 0.3333 0.3288; neighbours 3 W at 2.43 Å
S ×1 at 0.0000 0.0000 0.4171; neighbours 3 W at 2.43 Å
S ×1 at 0.0000 0.0000 0.5069; neighbours 3 W at 2.43 Å
S ×1 at 0.6667 0.3333 0.2390; neighbours 3 W at 2.43 Å
Volume 314.8 Å³ per formula unit, formation energy −164 kcal/mol

---

Sr
Space group R-3m (No. 166), 9 atoms in the conventional cell
Cell: a = 4.254 Å, c = 31.457 Å
Sr ×3 at 0.0000 0.0000 0.0000; neighbours 12 Sr at 4.25–4.28 Å
Sr ×6 at 0.0000 0.0000 0.2220; neighbours 12 Sr at 4.25–4.28 Å
Volume 54.8 Å³ per formula unit, formation energy 0 kcal/mol
Same arrangement of atoms: Ac, Li, Tb, Tm

---

KNbCl6
Space group P2_1/c (No. 14), 128 atoms in the conventional cell
Cell: a = 6.739 Å, b = 21.894 Å, c = 23.275 Å, β = 102.33 °
K ×4 at 0.4592 0.8259 0.1739; neighbours 11 Cl at 3.20–3.83 Å
K ×4 at 0.6907 0.5406 0.9393; neighbours 12 Cl at 3.14–3.98 Å
K ×4 at 0.1721 0.5309 0.4297; neighbours 11 Cl at 3.21–3.98 Å
K ×4 at 0.9465 0.1018 0.6977; neighbours 12 Cl at 3.17–3.85 Å
Nb ×4 at 0.4882 0.5094 0.2472; neighbours 6 Cl at 2.25–2.50 Å
Nb ×4 at 0.7760 0.1452 0.5108; neighbours 6 Cl at 2.27–2.52 Å
Nb ×4 at 0.7237 0.8593 0.9856; neighbours 6 Cl at 2.27–2.45 Å
Nb ×4 at 0.0070 0.2787 0.7691; neighbours 6 Cl at 2.28–2.47 Å
Cl ×4 at 0.7506 0.9761 0.1972; neighbours 1 Nb at 2.39 Å, 3 K at 3.31–3.81 Å
Cl ×4 at 0.2803 0.7633 0.5354; neighbours 1 Nb at 2.27 Å, 1 K at 3.74 Å
Cl ×4 at 0.0101 0.3862 0.9560; neighbours 1 Nb at 2.33 Å, 2 K at 3.24–3.98 Å
Cl ×4 at 0.0354 0.8994 0.0422; neighbours 1 Nb at 2.40 Å, 2 K at 3.33 Å
Cl ×4 at 0.0400 0.3221 0.0860; neighbours 1 Nb at 2.33 Å, 2 K at 3.26–3.62 Å
Cl ×4 at 0.9740 0.3703 0.7209; neighbours 1 Nb at 2.28 Å
Cl ×4 at 0.5187 0.4077 0.9451; neighbours 1 Nb at 2.36 Å, 2 K at 3.15–3.49 Å
Cl ×4 at 0.8907 0.6627 0.4111; neighbours 1 Nb at 2.31 Å, 1 K at 3.43 Å
Cl ×4 at 0.1693 0.5435 0.9380; neighbours 1 Nb at 2.52 Å, 4 K at 3.23–3.51 Å
Cl ×4 at 0.4335 0.1060 0.9376; neighbours 1 Nb at 2.39 Å, 3 K at 3.21–3.98 Å
Cl ×4 at 0.7627 0.1972 0.3232; neighbours 1 Nb at 2.34 Å, 1 K at 3.20 Å
Cl ×4 at 0.4585 0.6654 0.9306; neighbours 1 Nb at 2.34 Å, 2 K at 3.14–3.85 Å
Cl ×4 at 0.3319 0.0367 0.0534; neighbours 1 Nb at 2.45 Å, 3 K at 3.21–3.50 Å
Cl ×4 at 0.2825 0.0282 0.3122; neighbours 1 Nb at 2.32 Å, 2 K at 3.22–3.89 Å
Cl ×4 at 0.5300 0.6013 0.2914; neighbours 1 Nb at 2.25 Å
Cl ×4 at 0.5903 0.1649 0.0726; neighbours 1 Nb at 2.32 Å, 1 K at 3.35 Å
Cl ×4 at 0.7511 0.2662 0.1964; neighbours 1 Nb at 2.36 Å, 2 K at 3.17–3.83 Å
Cl ×4 at 0.7459 0.0386 0.8174; neighbours 1 Nb at 2.36 Å, 3 K at 3.30–3.77 Å
Cl ×4 at 0.4405 0.0941 0.7007; neighbours 1 Nb at 2.50 Å, 4 K at 3.32–3.43 Å
Cl ×4 at 0.2179 0.5384 0.1720; neighbours 1 Nb at 2.33 Å, 2 K at 3.28–3.69 Å
Cl ×4 at 0.0350 0.3226 0.3171; neighbours 1 Nb at 2.47 Å, 3 K at 3.18–3.38 Å
Cl ×4 at 0.2657 0.1891 0.3451; neighbours 1 Nb at 2.31 Å, 1 K at 3.60 Å
Cl ×4 at 0.2522 0.2433 0.7183; neighbours 1 Nb at 2.36 Å, 2 K at 3.21–3.69 Å
Cl ×4 at 0.7779 0.7342 0.5279; neighbours 1 Nb at 2.27 Å
Volume 209.7 Å³ per formula unit, formation energy −304 kcal/mol